# Reaction energies between solids at 0 K (calculated, from a machine-learned potential)

3 CaO + 2 YCl3 = 3 CaCl2 + Y2O3   -3.99 ± 0.2 eV
Sr3N2 + 2 NdCl3 = 3 SrCl2 + 2 NdN   -7.88 ± 0.4 eV

CaO + Bi2O3 = CaBi2O4
Formation energies (kcal/mol): CaO -151.8; Bi2O3 -136.6; CaBi2O4 -296.1.
ΔE = 1×(-296.1) − 1×(-151.8) − 1×(-136.6) ≈ -8 ± 3 kcal/mol

Sr3N2 + 3 GaN = Sr3Ga3N5
Formation energies (kcal/mol): Sr3N2 -68.3; GaN -31.5; Sr3Ga3N5 -188.2.
ΔE = 1×(-188.2) − 1×(-68.3) − 3×(-31.5) ≈ -25 ± 9 kcal/mol

BiCl3 + AuCl3 = BiAuCl6
Formation energies (kcal/mol): BiCl3 -93; AuCl3 -29; BiAuCl6 -127.
ΔE = 1×(-127) − 1×(-93) − 1×(-29) = -5 ± 1.3 kcal/mol

CrF3 + 3 AgF = Ag3CrF6
Formation energies (kcal/mol): CrF3 -274.40; AgF -48.78; Ag3CrF6 -410.28.
ΔE = 1×(-410.28) − 1×(-274.40) − 3×(-48.78) ≈ 10 ± 1.7 kcal/mol

2 CsI + HfI4 = Cs2HfI6
Formation energies (kcal/mol): CsI -83; HfI4 -119; Cs2HfI6 -303.
ΔE = 1×(-303) − 2×(-83) − 1×(-119) = -18 ± 1.5 kcal/mol

Al2O3 + 2 Tm2O3 = Tm4Al2O9
Formation energies (kcal/mol): Al2O3 -403; Tm2O3 -454; Tm4Al2O9 -1311.
ΔE = 1×(-1311) − 1×(-403) − 2×(-454) = 0 ± 6 kcal/mol